Crystal structures of Mg14CoCrO16 (computed, machine-learned potential, ±20 kJ/mol)

a) Pmmm, 297.0 Å³ per formula unit, relative energy 2.8 kJ/mol
   Mg: 6 O at 2.03–2.15 Å
   Cr: 6 O at 2.07–2.21 Å
   Co: 6 O at 2.09–2.16 Å
   O: 4 to 6 Mg at 2.03–2.15 Å, 0 to 2 Co at 2.09–2.16 Å, 0 to 2 Cr at 2.07–2.21 Å
b) Pmmm, 295.7 Å³ per formula unit, relative energy 0.0 kJ/mol
   Mg: 6 O at 2.05–2.11 Å
   Cr: 6 O at 2.05–2.11 Å
   Co: 6 O at 2.11–2.14 Å
   O: 4 to 6 Mg at 2.05–2.11 Å, 0 to 2 Co at 2.11–2.14 Å, 0 to 2 Cr at 2.05–2.11 Å

Crystal structures of Mg14CoHfO16

1) P4/mmm, 304.3 Å³ per formula unit, energy above the lowest 14.0 kJ/mol; a = 8.485 Å, c = 4.226 Å
   Hf: 6 O at 2.11–2.14 Å
   Mg: 6 O at 2.00–2.21 Å
   Co: 6 O at 2.11–2.24 Å
   O: 4 to 6 Mg at 2.00–2.21 Å, 0 to 2 Co at 2.11–2.24 Å, 0 to 2 Hf at 2.11–2.14 Å
2) Pmmm, 304.7 Å³ per formula unit, energy above the lowest 0.0 kJ/mol; a = 4.230 Å, b = 8.484 Å, c = 8.490 Å
   Hf: 6 O at 2.05–2.19 Å
   Mg: 6 O at 1.98–2.26 Å
   Co: 6 O at 2.11–2.24 Å
   O: 4 to 6 Mg at 1.98–2.26 Å, 0 to 2 Co at 2.11–2.24 Å, 0 to 2 Hf at 2.05–2.19 Å

Crystal structures of Mg14CoNbO16

1) Pmmm, 301.8 Å³ per formula unit, energy above the lowest 0.0 kJ/mol
   Mg: 6 O at 2.00–2.23 Å
   Nb: 6 O at 2.10–2.19 Å
   Co: 6 O at 2.10–2.22 Å
   O: 4 to 6 Mg at 2.00–2.23 Å, 0 to 2 Co at 2.10–2.22 Å, 0 to 2 Nb at 2.10–2.19 Å

2) P4/mmm, 301.8 Å³ per formula unit, energy above the lowest 3.9 kJ/mol
   Mg: 6 O at 2.04–2.18 Å
   Nb: 6 O at 2.10–2.19 Å
   Co: 6 O at 2.10–2.17 Å
   O: 4 to 6 Mg at 2.04–2.18 Å, 0 to 2 Co at 2.10–2.17 Å, 0 to 2 Nb at 2.10–2.19 Å

Crystal structures of Mg14CoSb (±2 kcal/mol)

A) P-6m2, 341.1 Å³ per formula unit, energy above the lowest 0.0 kcal/mol
   Mg: 10 to 12 Mg at 3.00–3.21 Å, 0 to 2 Co at 2.96–3.14 Å, 0 to 2 Sb at 3.13–3.18 Å
   Co: 12 Mg at 2.96–3.14 Å
   Sb: 12 Mg at 3.13–3.18 Å
B) Amm2, 343.7 Å³ per formula unit, energy above the lowest 2.3 kcal/mol
   Mg: 8 to 12 Mg at 3.02–3.27 Å, 0 to 2 Co at 2.96–3.23 Å, 0 to 2 Sb at 3.02–3.21 Å
   Co: 10 Mg at 2.96–3.23 Å, 2 Sb at 3.15 Å
   Sb: 10 Mg at 3.02–3.21 Å, 2 Co at 3.15 Å